## Crystal structures (calculated, machine-learned potential, ±0.05 eV per atom)

Li5SbS
Space group P2_1 (No. 4), 28 atoms in the conventional cell
Cell: a = 6.173 Å, b = 8.625 Å, c = 8.925 Å, β = 91.20 °
Li ×2 at 0.5550 0.7588 0.4911; neighbours 2 S at 2.56–2.83 Å, 7 Li at 2.56–2.92 Å, 2 Sb at 2.97 Å
Li ×2 at 0.2733 0.5106 0.0051; neighbours 3 Li at 2.66–2.80 Å, 3 Sb at 2.72–2.86 Å, 1 S at 2.80 Å
Li ×2 at 0.2629 0.2928 0.2403; neighbours 2 S at 2.53–2.63 Å, 2 Li at 2.64–2.76 Å, 2 Sb at 2.70–2.82 Å
Li ×2 at 0.2186 0.5353 0.4751; neighbours 3 S at 2.56–2.60 Å, 3 Li at 2.75–2.83 Å, 1 Sb at 2.76 Å
Li ×2 at 0.2080 0.2484 0.7409; neighbours 2 S at 2.54–2.60 Å, 4 Li at 2.56–2.92 Å, 2 Sb at 2.69–2.92 Å
Li ×2 at 0.2224 0.9952 0.5076; neighbours 3 S at 2.52–2.63 Å, 5 Li at 2.66–2.90 Å, 1 Sb at 2.77 Å
Li ×2 at 0.3240 0.7519 0.2024; neighbours 1 S at 2.39 Å, 2 Sb at 2.64 Å, 4 Li at 2.74–2.96 Å
Li ×2 at 0.2413 0.7852 0.7468; neighbours 2 S at 2.54–2.63 Å, 2 Sb at 2.72–2.77 Å, 2 Li at 2.80–2.84 Å
Li ×2 at 0.0270 0.0217 0.2123; neighbours 7 Li at 2.66–2.96 Å, 4 Sb at 2.85–3.25 Å
Li ×2 at 0.2739 0.0232 0.9720; neighbours 1 S at 2.57 Å, 3 Li at 2.66–2.86 Å, 3 Sb at 2.74–3.05 Å
Sb ×2 at 0.4903 0.5193 0.7249; neighbours 12 Li at 2.65–3.25 Å
Sb ×2 at 0.9933 0.2676 0.9992; neighbours 10 Li at 2.64–2.89 Å
S ×2 at 0.4840 0.0212 0.7268; neighbours 9 Li at 2.39–2.83 Å
S ×2 at 0.0312 0.2672 0.4825; neighbours 8 Li at 2.52–2.63 Å
Volume 118.8 Å³ per formula unit, formation energy −6.90 eV per formula unit

CuH9C5NO5
Space group P-1 (No. 2), 42 atoms in the conventional cell
Cell: a = 6.340 Å, b = 7.097 Å, c = 9.714 Å, α = 99.93 °, β = 97.98 °, γ = 110.66 °
Cu ×2 at 0.8753 0.4324 0.8679; neighbours 5 O at 1.97–2.12 Å
H ×2 at 0.4608 0.8496 0.8756; neighbours 1 C at 1.10 Å
H ×2 at 0.2139 0.0923 0.9287; neighbours 1 C at 1.09 Å
H ×2 at 0.3823 0.3748 0.7248; neighbours 1 C at 1.09 Å
H ×2 at 0.5858 0.2647 0.4035; neighbours 1 C at 1.09 Å
H ×2 at 0.3467 0.0225 0.3607; neighbours 1 C at 1.09 Å
H ×2 at 0.3193 0.2314 0.2931; neighbours 1 C at 1.09 Å
H ×2 at 0.0491 0.3047 0.5915; neighbours 1 C at 1.09 Å
H ×2 at 0.0782 0.3713 0.4243; neighbours 1 C at 1.09 Å
H ×2 at 0.9648 0.1078 0.4312; neighbours 1 C at 1.09 Å
C ×2 at 0.3202 0.7408 0.9109; neighbours 1 H at 1.10 Å, 2 O at 1.26 Å
C ×2 at 0.1496 0.2165 0.9480; neighbours 1 H at 1.09 Å, 2 O at 1.26 Å
C ×2 at 0.4579 0.3241 0.6383; neighbours 1 H at 1.09 Å, 1 O at 1.25 Å, 1 N at 1.32 Å
C ×2 at 0.3986 0.1904 0.3839; neighbours 3 H at 1.09 Å, 1 N at 1.46 Å
C ×2 at 0.0893 0.2621 0.4883; neighbours 3 H at 1.09 Å, 1 N at 1.46 Å
N ×2 at 0.3210 0.2618 0.5096; neighbours 3 C at 1.32–1.46 Å
O ×2 at 0.1448 0.6248 0.8155; neighbours 1 C at 1.26 Å, 1 Cu at 1.97 Å
O ×2 at 0.3518 0.7483 0.0428; neighbours 1 C at 1.26 Å, 1 Cu at 1.97 Å
O ×2 at 0.0140 0.2242 0.8439; neighbours 1 C at 1.26 Å, 1 Cu at 1.97 Å
O ×2 at 0.2203 0.3350 0.0714; neighbours 1 C at 1.26 Å, 1 Cu at 1.98 Å
O ×2 at 0.6579 0.3274 0.6610; neighbours 1 C at 1.25 Å, 1 Cu at 2.12 Å
Volume 196.7 Å³ per formula unit, formation energy −12.19 eV per formula unit

NaGaO2
Space group Pna2_1 (No. 33), 16 atoms in the conventional cell
Cell: a = 5.509 Å, b = 7.157 Å, c = 5.278 Å
Na ×4 at 0.0677 0.6225 0.0149; neighbours 5 O at 2.27–3.01 Å
Ga ×4 at 0.0641 0.1260 0.9996; neighbours 4 O at 1.83–1.85 Å
O ×4 at 0.4597 0.5887 0.1545; neighbours 2 Ga at 1.83 Å, 2 Na at 2.27–2.29 Å
O ×4 at 0.8871 0.3365 0.0806; neighbours 2 Ga at 1.84 Å, 3 Na at 2.30–3.01 Å
Volume 52.0 Å³ per formula unit, formation energy −8.82 eV per formula unit

Tl4Al3FeAs8O28
Space group P1 (No. 1), 44 atoms in the conventional cell
Cell: a = 6.261 Å, b = 6.368 Å, c = 16.005 Å, α = 101.12 °, β = 93.21 °, γ = 103.09 °
Al ×1 at 0.2658 0.5714 0.8854; neighbours 6 O at 1.89 Å
Al ×1 at 0.7390 0.4251 0.1113; neighbours 6 O at 1.89–1.91 Å
Al ×1 at 0.2338 0.9241 0.6152; neighbours 6 O at 1.90–1.92 Å
Tl ×1 at 0.2435 0.2567 0.2534; neighbours 6 O at 2.78–3.09 Å
Tl ×1 at 0.7491 0.7448 0.7514; neighbours 6 O at 2.83–3.05 Å
Tl ×1 at 0.0149 0.0012 0.0007; neighbours 6 O at 2.81–2.95 Å
Tl ×1 at 0.5029 0.5019 0.5016; neighbours 6 O at 2.83–2.90 Å
Fe ×1 at 0.7599 0.0787 0.3874; neighbours 6 O at 1.94–2.03 Å
As ×1 at 0.8184 0.5796 0.3297; neighbours 4 O at 1.65–1.75 Å
As ×1 at 0.3236 0.0736 0.8320; neighbours 4 O at 1.65–1.75 Å
As ×1 at 0.6823 0.9239 0.1633; neighbours 4 O at 1.65–1.75 Å
As ×1 at 0.1770 0.4222 0.6683; neighbours 4 O at 1.65–1.75 Å
As ×1 at 0.2727 0.5638 0.0929; neighbours 4 O at 1.65–1.76 Å
As ×1 at 0.7647 0.0647 0.5982; neighbours 4 O at 1.65–1.76 Å
As ×1 at 0.2281 0.9374 0.4092; neighbours 4 O at 1.65–1.76 Å
As ×1 at 0.7329 0.4338 0.9049; neighbours 4 O at 1.65–1.77 Å
O ×1 at 0.0475 0.4624 0.1363; neighbours 1 As at 1.66 Å, 1 Al at 1.90 Å, 1 Tl at 2.85 Å
O ×1 at 0.5412 0.9554 0.6411; neighbours 1 As at 1.66 Å, 1 Al at 1.90 Å, 1 Tl at 2.84 Å
O ×1 at 0.4422 0.0468 0.3614; neighbours 1 As at 1.66 Å, 1 Fe at 1.97 Å, 1 Tl at 2.78 Å
O ×1 at 0.9579 0.5376 0.8618; neighbours 1 As at 1.66 Å, 1 Al at 1.90 Å, 1 Tl at 2.83 Å
O ×1 at 0.7025 0.4823 0.2305; neighbours 1 As at 1.65 Å, 1 Al at 1.91 Å, 1 Tl at 2.98 Å
O ×1 at 0.1966 0.9833 0.7338; neighbours 1 As at 1.65 Å, 1 Al at 1.90 Å, 1 Tl at 2.93 Å
O ×1 at 0.8109 0.0150 0.2616; neighbours 1 As at 1.66 Å, 1 Fe at 2.03 Å, 1 Tl at 2.82 Å
O ×1 at 0.3036 0.5146 0.7666; neighbours 1 As at 1.66 Å, 1 Al at 1.90 Å, 1 Tl at 2.89 Å
O ×1 at 0.0770 0.1223 0.4184; neighbours 1 As at 1.66 Å, 1 Fe at 1.96 Å, 1 Tl at 3.09 Å
O ×1 at 0.5760 0.6132 0.9068; neighbours 1 As at 1.66 Å, 1 Al at 1.90 Å, 1 Tl at 2.96 Å
O ×1 at 0.4282 0.3830 0.0904; neighbours 1 As at 1.66 Å, 1 Al at 1.90 Å, 1 Tl at 3.09 Å
O ×1 at 0.9238 0.8859 0.5913; neighbours 1 As at 1.67 Å, 1 Al at 1.91 Å, 1 Tl at 3.05 Å
O ×1 at 0.2320 0.6489 0.0035; neighbours 1 As at 1.65 Å, 1 Al at 1.90 Å, 1 Tl at 2.88 Å
O ×1 at 0.7137 0.1572 0.5114; neighbours 1 As at 1.65 Å, 1 Fe at 2.01 Å, 1 Tl at 2.83 Å
O ×1 at 0.2731 0.8444 0.4963; neighbours 1 As at 1.65 Å, 1 Al at 1.92 Å, 1 Tl at 2.88 Å
O ×1 at 0.7743 0.3473 0.9937; neighbours 1 As at 1.65 Å, 1 Al at 1.89 Å, 1 Tl at 2.95 Å
O ×1 at 0.4037 0.8048 0.1691; neighbours 2 As at 1.75 Å
O ×1 at 0.8996 0.3014 0.6755; neighbours 2 As at 1.75 Å
O ×1 at 0.0956 0.7081 0.3284; neighbours 2 As at 1.75 Å
O ×1 at 0.6026 0.1937 0.8279; neighbours 2 As at 1.75 Å
O ×1 at 0.6954 0.7588 0.3854; neighbours 1 As at 1.67 Å, 1 Fe at 1.98 Å, 1 Tl at 2.85 Å
O ×1 at 0.2187 0.2673 0.8889; neighbours 1 As at 1.67 Å, 1 Al at 1.90 Å, 1 Tl at 2.85 Å
O ×1 at 0.7845 0.7279 0.1066; neighbours 1 As at 1.67 Å, 1 Al at 1.90 Å, 1 Tl at 2.87 Å
O ×1 at 0.2835 0.2290 0.6120; neighbours 1 As at 1.67 Å, 1 Al at 1.91 Å, 1 Tl at 2.90 Å
O ×1 at 0.8191 0.3911 0.3874; neighbours 1 As at 1.65 Å, 1 Fe at 1.94 Å, 1 Tl at 2.88 Å
O ×1 at 0.3119 0.8765 0.8865; neighbours 1 As at 1.65 Å, 1 Al at 1.89 Å, 1 Tl at 2.81 Å
O ×1 at 0.6930 0.1207 0.1089; neighbours 1 As at 1.65 Å, 1 Al at 1.89 Å, 1 Tl at 2.87 Å
O ×1 at 0.1832 0.6184 0.6136; neighbours 1 As at 1.65 Å, 1 Al at 1.90 Å, 1 Tl at 2.89 Å
Volume 606.5 Å³ per formula unit, formation energy −78.24 eV per formula unit

CaBr2
Space group P4_2/mnm (No. 136), 6 atoms in the conventional cell
Cell: a = 6.748 Å, c = 4.344 Å
Ca ×2 at 0.0000 0.0000 0.0000; neighbours 6 Br at 2.88 Å
Br ×4 at 0.8019 0.1981 0.5000; neighbours 3 Ca at 2.88 Å
Volume 98.9 Å³ per formula unit, formation energy −6.95 eV per formula unit
Same arrangement of atoms: EuBr2, YbCl2, FeO2, PmCl2

LiHfAu2
Space group Fm-3m (No. 225), 16 atoms in the conventional cell
Cell: a = 6.478 Å
Li ×4 at 0.0000 0.5000 0.0000; neighbours 8 Au at 2.81 Å, 6 Hf at 3.24 Å
Hf ×4 at 0.0000 0.0000 0.0000; neighbours 8 Au at 2.81 Å, 6 Li at 3.24 Å
Au ×8 at 0.7500 0.2500 0.7500; neighbours 4 Hf at 2.81 Å, 4 Li at 2.81 Å, 6 Au at 3.24 Å
Volume 68.0 Å³ per formula unit, formation energy −1.86 eV per formula unit
Same arrangement of atoms: KNa2Bi, YAgAu2, MgAgAu2, Ti2OsRh